Crystal structures (calculated, machine-learned potential, ±1.2 kcal/mol per atom)

ZnWO4
Space group P2_1/c (No. 14), 24 atoms in the conventional cell
Cell: a = 7.432 Å, b = 4.766 Å, c = 9.786 Å, β = 112.92 °
Zn ×4; neighbours 5 O at 1.95–2.14 Å
W ×4; neighbours 5 O at 1.75–2.05 Å
O ×4; neighbours 1 W at 1.77 Å, 1 Zn at 1.95 Å
O ×4; neighbours 1 W at 1.84 Å, 2 Zn at 1.98–2.08 Å
O ×4; neighbours 2 W at 1.94–2.05 Å, 1 Zn at 2.02 Å
O ×4; neighbours 1 W at 1.75 Å, 1 Zn at 2.14 Å
Volume 79.8 Å³ per formula unit, formation energy -284 kcal/mol

Ba4SrFe5O15
Space group P4/mmm (No. 123), 25 atoms in the conventional cell
Cell: a = 3.905 Å, c = 19.564 Å
Ba ×2; neighbours 12 O at 2.76–2.80 Å
Ba ×2; neighbours 12 O at 2.76–2.79 Å
Sr ×1; neighbours 12 O at 2.68–2.76 Å
Fe ×2; neighbours 6 O at 1.88–1.95 Å
Fe ×2; neighbours 6 O at 1.95–2.08 Å
Fe ×1; neighbours 6 O at 1.93–1.95 Å
O ×1; neighbours 2 Fe at 1.89 Å, 4 Sr at 2.76 Å
O ×2; neighbours 2 Fe at 1.88–2.08 Å, 4 Ba at 2.76 Å
O ×2; neighbours 2 Fe at 1.93–2.00 Å, 4 Ba at 2.76 Å
O ×4; neighbours 2 Fe at 1.95 Å, 2 Sr at 2.68 Å, 2 Ba at 2.80 Å
O ×4; neighbours 2 Fe at 1.95 Å, 4 Ba at 2.78 Å
O ×2; neighbours 2 Fe at 1.95 Å, 4 Ba at 2.77 Å
Volume 298.3 Å³ per formula unit, formation energy -1268 kcal/mol

RbK2AuCl6
Space group Fm-3m (No. 225), 40 atoms in the conventional cell
Cell: a = 10.862 Å
K ×8; neighbours 12 Cl at 3.85 Å
Rb ×4; neighbours 6 Cl at 2.98 Å
Au ×4; neighbours 6 Cl at 2.45 Å
Cl ×24; neighbours 1 Au at 2.45 Å, 1 Rb at 2.98 Å, 4 K at 3.85 Å
Volume 320.4 Å³ per formula unit, formation energy -298 kcal/mol

ErN
Space group Fm-3m (No. 225), 8 atoms in the conventional cell
Cell: a = 4.815 Å
Er ×4; neighbours 6 N at 2.41 Å
N ×4; neighbours 6 Er at 2.41 Å
Volume 27.9 Å³ per formula unit, formation energy -90 kcal/mol

BaOsO3
Space group Pm-3m (No. 221), 5 atoms in the conventional cell
Cell: a = 4.006 Å
Ba ×1; neighbours 12 O at 2.83 Å
Os ×1; neighbours 6 O at 2.00 Å
O ×3; neighbours 2 Os at 2.00 Å, 4 Ba at 2.83 Å
Volume 64.3 Å³ per formula unit, formation energy -220 kcal/mol

Pt5TlAs
Space group P4/mmm (No. 123), 7 atoms in the conventional cell
Cell: a = 3.998 Å, c = 7.144 Å
Tl ×1; neighbours 12 Pt at 2.83–2.88 Å
As ×1; neighbours 8 Pt at 2.49 Å
Pt ×4; neighbours 2 As at 2.49 Å, 7 Pt at 2.83–2.99 Å, 2 Tl at 2.88 Å
Pt ×1; neighbours 4 Tl at 2.83 Å, 8 Pt at 2.88 Å
Volume 114.2 Å³ per formula unit, formation energy -25 kcal/mol


### MgSb2O5
Space group P-1 (No. 2), 16 atoms in the conventional cell
Cell: a = 3.384 Å, b = 5.252 Å, c = 11.410 Å, α = 81.75 °, β = 88.13 °, γ = 83.84 °
Mg ×2 at 0.7111 0.2842 0.7234; neighbours 7 O at 2.09–2.36 Å
Sb ×2 at 0.2731 0.7999 0.8958; neighbours 4 O at 1.99–2.40 Å
Sb ×2 at 0.8441 0.2134 0.3941; neighbours 6 O at 1.96–2.04 Å
O ×2 at 0.7077 0.0080 0.2674; neighbours 2 Sb at 1.99–2.02 Å, 2 Mg at 2.19–2.36 Å
O ×2 at 0.7528 0.0313 0.9022; neighbours 2 Sb at 2.03–2.14 Å, 1 Mg at 2.27 Å
O ×2 at 0.7902 0.1110 0.5694; neighbours 2 Sb at 2.00 Å, 1 Mg at 2.09 Å
O ×2 at 0.6853 0.6078 0.5847; neighbours 2 Sb at 1.96–1.97 Å, 1 Mg at 2.15 Å
O ×2 at 0.8425 0.4797 0.2454; neighbours 2 Sb at 2.04–2.40 Å, 2 Mg at 2.12–2.18 Å
Volume 99.7 Å³ per formula unit, formation energy -333 kcal/mol

### Li3Fe2C4O12
Space group P2_1 (No. 4), 42 atoms in the conventional cell
Cell: a = 7.577 Å, b = 9.403 Å, c = 7.680 Å, β = 108.90 °
Li ×2 at 0.2537 0.1580 0.7563; neighbours 4 O at 1.95–2.10 Å
Li ×2 at 0.2543 0.8796 0.4416; neighbours 4 O at 1.85–1.98 Å
Li ×2 at 0.7934 0.5859 0.8873; neighbours 5 O at 1.88–2.35 Å
Fe ×2 at 0.3092 0.3696 0.2983; neighbours 5 O at 1.95–2.05 Å
Fe ×2 at 0.7895 0.1432 0.8348; neighbours 5 O at 1.96–2.11 Å
C ×2 at 0.5031 0.1097 0.4704; neighbours 3 O at 1.26–1.29 Å
C ×2 at 0.5186 0.5073 0.0914; neighbours 3 O at 1.25–1.32 Å
C ×2 at 0.0058 0.0004 0.6254; neighbours 3 O at 1.26–1.30 Å
C ×2 at 0.0137 0.3897 0.9496; neighbours 3 O at 1.28 Å
O ×2 at 0.3610 0.1640 0.3461; neighbours 1 C at 1.29 Å, 1 Li at 1.94 Å, 1 Fe at 1.98 Å
O ×2 at 0.5029 0.4762 0.4964; neighbours 1 C at 1.28 Å, 1 Li at 1.97 Å, 1 Fe at 2.01 Å
O ×2 at 0.3601 0.6871 0.4432; neighbours 1 C at 1.26 Å, 1 Li at 1.98 Å, 1 Fe at 2.11 Å
O ×2 at 0.3510 0.0129 0.9747; neighbours 1 C at 1.25 Å, 2 Li at 1.88–2.10 Å
O ×2 at 0.4592 0.6274 0.1408; neighbours 1 C at 1.32 Å, 1 Fe at 1.96 Å, 1 Li at 2.08 Å
O ×2 at 0.4485 0.3901 0.1244; neighbours 1 C at 1.28 Å, 1 Fe at 1.96 Å
O ×2 at 0.8562 0.4980 0.4312; neighbours 1 C at 1.26 Å, 2 Li at 1.85–2.06 Å
O ×2 at 0.8762 0.9053 0.5807; neighbours 1 C at 1.29 Å, 1 Fe at 1.95 Å
O ×2 at 0.9986 0.1041 0.7348; neighbours 1 C at 1.30 Å, 1 Li at 1.95 Å, 1 Fe at 2.01 Å
O ×2 at 0.8642 0.3526 0.8222; neighbours 1 C at 1.28 Å, 2 Li at 1.95–2.35 Å, 1 Fe at 2.06 Å
O ×2 at 0.9351 0.0199 0.0461; neighbours 1 C at 1.28 Å, 1 Fe at 2.01 Å, 1 Li at 2.05 Å
O ×2 at 0.8977 0.7986 0.9304; neighbours 1 C at 1.28 Å, 1 Fe at 2.05 Å, 1 Li at 2.14 Å
Volume 258.8 Å³ per formula unit, formation energy -828 kcal/mol

### HgH2C6N2Cl4
Space group P1 (No. 1), 60 atoms in the conventional cell
Cell: a = 6.703 Å, b = 10.519 Å, c = 17.934 Å, α = 90.20 °, β = 96.17 °, γ = 90.08 °
Hg ×1 at 0.8183 0.6634 0.0034; neighbours 1 C at 2.00 Å, 2 Cl at 2.29–3.15 Å
Hg ×1 at 0.8209 0.0595 0.5322; neighbours 1 C at 2.00 Å, 3 Cl at 2.29–3.18 Å
Hg ×1 at 0.3210 0.4406 0.0320; neighbours 1 C at 2.00 Å, 3 Cl at 2.29–3.18 Å
Hg ×1 at 0.3170 0.8363 0.5033; neighbours 1 C at 2.00 Å, 2 Cl at 2.29–3.15 Å
H ×1 at 0.3561 0.1376 0.9570; neighbours 1 Cl at 1.30 Å
H ×1 at 0.4462 0.4861 0.4561; neighbours 1 Cl at 1.29 Å
H ×1 at 0.9459 0.0142 0.9571; neighbours 1 Cl at 1.29 Å
H ×1 at 0.8565 0.3620 0.4573; neighbours 1 Cl at 1.30 Å
H ×1 at 0.4609 0.6925 0.3518; neighbours 1 Cl at 1.28 Å
H ×1 at 0.9951 0.2788 0.1467; neighbours 1 Cl at 1.30 Å
H ×1 at 0.4963 0.2222 0.6455; neighbours 1 Cl at 1.30 Å
H ×1 at 0.9597 0.8082 0.8528; neighbours 1 Cl at 1.28 Å
C ×1 at 0.8908 0.3561 0.9528; neighbours 1 C at 1.22 Å, 1 N at 1.31 Å
C ×1 at 0.7521 0.7603 0.5825; neighbours 1 C at 1.22 Å, 1 N at 1.31 Å
C ×1 at 0.2538 0.7404 0.0826; neighbours 1 C at 1.22 Å, 1 N at 1.31 Å
C ×1 at 0.3910 0.1433 0.4531; neighbours 1 C at 1.22 Å, 1 N at 1.31 Å
C ×1 at 0.0552 0.3978 0.9758; neighbours 1 C at 1.22 Å, 1 Hg at 2.00 Å
C ×1 at 0.5857 0.7947 0.5570; neighbours 1 C at 1.22 Å, 1 Hg at 2.00 Å
C ×1 at 0.0872 0.7057 0.0571; neighbours 1 C at 1.22 Å, 1 Hg at 2.00 Å
C ×1 at 0.5552 0.1017 0.4760; neighbours 1 C at 1.22 Å, 1 Hg at 2.00 Å
C ×1 at 0.5534 0.2618 0.9183; neighbours 1 N at 1.17 Å
C ×1 at 0.1008 0.6968 0.6294; neighbours 1 N at 1.18 Å
C ×1 at 0.6029 0.8049 0.1290; neighbours 1 N at 1.18 Å
C ×1 at 0.0541 0.2375 0.4188; neighbours 1 N at 1.17 Å
C ×1 at 0.7632 0.4868 0.2929; neighbours 1 C at 1.20 Å, 1 N at 1.31 Å
C ×1 at 0.4693 0.0805 0.1891; neighbours 1 C at 1.20 Å, 1 N at 1.31 Å
C ×1 at 0.9740 0.4198 0.6888; neighbours 1 C at 1.20 Å, 1 N at 1.31 Å
C ×1 at 0.2645 0.0120 0.7926; neighbours 1 C at 1.20 Å, 1 N at 1.31 Å
C ×1 at 0.8765 0.5703 0.2792; neighbours 1 C at 1.20 Å, 1 Cl at 1.62 Å
C ×1 at 0.3237 0.0505 0.2188; neighbours 1 C at 1.20 Å, 1 Cl at 1.62 Å
C ×1 at 0.8289 0.4489 0.7191; neighbours 1 C at 1.20 Å, 1 Cl at 1.62 Å
C ×1 at 0.3786 0.9288 0.7791; neighbours 1 C at 1.20 Å, 1 Cl at 1.62 Å
C ×1 at 0.5255 0.3144 0.3190; neighbours 1 N at 1.18 Å
C ×1 at 0.7672 0.1559 0.1305; neighbours 1 N at 1.17 Å
C ×1 at 0.2705 0.3464 0.6284; neighbours 1 N at 1.17 Å
C ×1 at 0.0250 0.1833 0.8185; neighbours 1 N at 1.18 Å
N ×1 at 0.7127 0.3082 0.9319; neighbours 2 C at 1.17–1.31 Å
N ×1 at 0.9339 0.7253 0.6088; neighbours 2 C at 1.18–1.31 Å
N ×1 at 0.4359 0.7759 0.1086; neighbours 2 C at 1.18–1.31 Å
N ×1 at 0.2132 0.1911 0.4323; neighbours 2 C at 1.17–1.31 Å
N ×1 at 0.6384 0.3956 0.3062; neighbours 2 C at 1.18–1.31 Å
N ×1 at 0.6266 0.1189 0.1578; neighbours 2 C at 1.17–1.31 Å
N ×1 at 0.1305 0.3826 0.6566; neighbours 2 C at 1.17–1.31 Å
N ×1 at 0.1387 0.1026 0.8058; neighbours 2 C at 1.18–1.31 Å
Cl ×1 at 0.0294 0.6995 0.8360; neighbours 1 H at 1.28 Å
Cl ×1 at 0.6312 0.1466 0.6789; neighbours 1 H at 1.30 Å, 1 Hg at 3.18 Å
Cl ×1 at 0.1326 0.3544 0.1789; neighbours 1 H at 1.30 Å, 1 Hg at 3.18 Å
Cl ×1 at 0.5273 0.8021 0.3351; neighbours 1 H at 1.28 Å
Cl ×1 at 0.5186 0.6347 0.9315; neighbours 2 Hg at 2.29–3.12 Å
Cl ×1 at 0.1198 0.0345 0.6048; neighbours 2 Hg at 2.29–3.15 Å
Cl ×1 at 0.6200 0.4666 0.1047; neighbours 2 Hg at 2.29–3.15 Å
Cl ×1 at 0.0172 0.8643 0.4315; neighbours 2 Hg at 2.29–3.11 Å
Cl ×1 at 0.7776 0.9622 0.9318; neighbours 1 H at 1.29 Å
Cl ×1 at 0.7749 0.4359 0.5038; neighbours 1 H at 1.30 Å
Cl ×1 at 0.2753 0.0641 0.0037; neighbours 1 H at 1.30 Å
Cl ×1 at 0.2786 0.5378 0.4303; neighbours 1 H at 1.29 Å
Cl ×1 at 0.5323 0.8182 0.7585; neighbours 1 C at 1.62 Å
Cl ×1 at 0.6345 0.4874 0.7609; neighbours 1 C at 1.62 Å
Cl ×1 at 0.1286 0.0109 0.2600; neighbours 1 C at 1.62 Å
Cl ×1 at 0.0292 0.6812 0.2581; neighbours 1 C at 1.62 Å
Volume 314.3 Å³ per formula unit, formation energy 152 kcal/mol

### Mn5H10P4O20
Space group C2/c (No. 15), 156 atoms in the conventional cell
Cell: a = 17.503 Å, b = 9.078 Å, c = 9.461 Å, β = 96.36 °
Mn ×4 at 0.0000 0.3956 0.2500; neighbours 6 O at 2.13–2.22 Å
Mn ×8 at 0.8255 0.5281 0.1349; neighbours 6 O at 2.14–2.31 Å
Mn ×8 at 0.8176 0.0886 0.6845; neighbours 6 O at 2.12–2.28 Å
P ×8 at 0.9170 0.6796 0.4096; neighbours 4 O at 1.52–1.57 Å
P ×8 at 0.8397 0.7617 0.8719; neighbours 4 O at 1.53–1.55 Å
H ×8 at 0.7650 0.3467 0.9124; neighbours 1 O at 0.98 Å
H ×8 at 0.7029 0.3693 0.0207; neighbours 1 O at 0.99 Å
H ×8 at 0.9346 0.9080 0.7196; neighbours 1 O at 0.98 Å
H ×8 at 0.9673 0.0485 0.6417; neighbours 1 O at 0.97 Å
H ×8 at 0.5221 0.2800 0.5097; neighbours 1 O at 1.00 Å
O ×8 at 0.9231 0.5675 0.2923; neighbours 1 P at 1.52 Å, 2 Mn at 2.13–2.17 Å
O ×8 at 0.9163 0.6078 0.5554; neighbours 1 P at 1.53 Å, 2 Mn at 2.21 Å
O ×8 at 0.8445 0.7708 0.3674; neighbours 1 P at 1.53 Å, 1 Mn at 2.16 Å
O ×8 at 0.9879 0.7867 0.4181; neighbours 1 H at 1.00 Å, 1 P at 1.57 Å
O ×8 at 0.8366 0.7368 0.0331; neighbours 1 P at 1.55 Å, 2 Mn at 2.14–2.19 Å
O ×8 at 0.7980 0.9053 0.8269; neighbours 1 P at 1.53 Å, 2 Mn at 2.19–2.31 Å
O ×8 at 0.9249 0.7681 0.8419; neighbours 1 P at 1.55 Å, 1 Mn at 2.22 Å
O ×8 at 0.7989 0.6333 0.7889; neighbours 1 P at 1.54 Å, 2 Mn at 2.12–2.15 Å
O ×8 at 0.7415 0.4201 0.9694; neighbours 2 H at 0.98 Å, 2 Mn at 2.25–2.28 Å
O ×8 at 0.9229 0.9862 0.6491; neighbours 2 H at 0.97 Å, 1 Mn at 2.12 Å
Volume 373.5 Å³ per formula unit, formation energy -1789 kcal/mol